RBa2Ni2F9 (R3m), R = K, Rb and Cs (computed, machine-learned potential, ±0.03 eV per atom)

compound    a (Å)  c (Å)   volume per formula unit (Å³)  R–F distance (Å)  formation energy from the elements (eV per formula unit)
KBa2Ni2F9   5.724  20.612  194.9                         2.73              -45.19
RbBa2Ni2F9  5.756  20.770  198.7                         2.82              -45.17
CsBa2Ni2F9  5.820  21.046  205.8                         2.91              -44.94


CsRO3 (Pm-3m), R = Mg, Ca and Ba

compound  a (Å)  volume per formula unit (Å³)  R–O distance (Å)  formation energy from the elements (eV per formula unit)
CsMgO3    4.277  78.2                          2.14              -5.50
CsCaO3    4.701  103.9                         2.35              -6.23
CsBaO3    4.856  114.5                         2.43              -5.09


CsMO3 (Pm-3m), M = La, Pr, Gd and Yb (±0.03 eV/atom)

compound,a (Å),volume per formula unit (Å³),formation energy (eV/atom)
CsLaO3,4.615,98.3,-1.863
CsPrO3,4.364,83.1,-2.319
CsGdO3,4.571,95.5,-1.963
CsYbO3,4.459,88.7,-1.893


CsLO3 (Pm-3m), L = Th, Pa, U and Np (±0.04 eV/atom)

compound  a (Å)  L–O distance (Å)  energy of formation (eV/atom)
CsThO3    4.526  2.26              -2.731
CsPaO3    4.408  2.20              -3.367
CsUO3     4.365  2.18              -3.118
CsNpO3    4.343  2.17              -2.883


CsTO3 (Pm-3m), T = Mo, Ru, Pd and Cd (±3 kJ/mol per atom)

compound	a (Å)	volume per formula unit (Å³)	T–O distance (Å)	formation energy from the elements (kJ/mol)
CsMoO3	4.033	65.6	2.02	-910
CsRuO3	4.004	64.2	2.00	-466
CsPdO3	4.121	70.0	2.06	-143
CsCdO3	4.502	91.2	2.25	-176


ABeH3 (P2_1/m), A = K, Rb and Cs (±0.05 eV/atom)

compound,a (Å),b (Å),c (Å),β (°),A–H distance (Å),formation energy (eV/atom)
KBeH3,4.456,5.382,6.836,107.2,2.63,-0.180
RbBeH3,4.715,5.566,7.180,108.0,2.79,-0.180
CsBeH3,4.993,5.810,7.673,108.7,2.99,-0.191